## Solid-state reactions, energies at 0 K (computed)

3 ZnF2 + Al2O3 -> 3 ZnO + 2 AlF3   −85 ± 20 kJ/mol
2 La2S3 + 3 HfCl4 -> 4 LaCl3 + 3 HfS2   −436 ± 60 kJ/mol


3 BeTe + Cd3N2 = Be3N2 + 3 CdTe   -8.43 ± 0.4 eV
3 BeTe + Al2S3 = 3 BeS + Al2Te3   -0.87 ± 0.3 eV